CaQSi2O6 in Pbca (No. 61): Q = Fe, Co, Ni and Cu (calculated, machine-learned potential, ±3 kJ/mol per atom)

compound: CaFeSi2O6, CaCoSi2O6, CaNiSi2O6, CaCuSi2O6
a (Å): 5.422, 5.437, 5.420, 5.427
b (Å): 18.685, 18.582, 18.662, 18.747
c (Å): 9.723, 9.751, 9.611, 9.521
volume per formula unit (Å³): 123.1, 123.1, 121.5, 121.1
Q–O distance (Å): 1.93, 1.93, 1.93, 1.87
formation energy from the elements (kJ/mol): -2817, -2771, -2753, -2677